Crystal structures (computed, ±1.5 kcal/mol per atom)

CoSi2
Space group Fm-3m (No. 225), 12 atoms in the conventional cell
Cell: a = 5.338 Å
Co ×4 at 0.0000 0.0000 0.5000
Si ×8 at 0.7500 0.2500 0.2500
Volume 38.0 Å³ per formula unit, formation energy -27 kcal/mol

Li7SbO6
Space group R3 (No. 146), 42 atoms in the conventional cell
Cell: a = 5.513 Å, c = 14.428 Å
Li ×3 at 0.3333 0.6667 0.0121
Li ×9 at 0.0575 0.3386 0.2183
Li ×9 at 0.6495 0.0493 0.1140
Sb ×3 at 0.6667 0.3333 0.3318
O ×9 at 0.6735 0.0487 0.2500
O ×9 at 0.0364 0.3118 0.0798
Volume 126.6 Å³ per formula unit, formation energy -676 kcal/mol

KMg6BO7
Space group Cm (No. 8), 30 atoms in the conventional cell
Cell: a = 5.876 Å, b = 5.980 Å, c = 10.900 Å, β = 91.35 °
K ×2 at 0.0033 0.0000 0.9626
Mg ×2 at 0.9976 0.0000 0.4708
Mg ×2 at 0.4930 0.0000 0.4623
Mg ×4 at 0.2546 0.2490 0.6652
Mg ×4 at 0.7370 0.7602 0.2672
B ×2 at 0.3890 0.0000 0.1308
O ×2 at 0.0054 0.0000 0.6675
O ×2 at 0.9944 0.0000 0.2902
O ×2 at 0.4894 0.0000 0.2670
O ×4 at 0.3327 0.2017 0.0933
O ×4 at 0.7461 0.7506 0.4737
Volume 191.5 Å³ per formula unit, formation energy -872 kcal/mol

Cu2MnZr8P12O48
Space group P-1 (No. 2), 71 atoms in the conventional cell
Cell: a = 8.879 Å, b = 8.896 Å, c = 15.402 Å, α = 106.76 °, β = 90.13 °, γ = 119.57 °
Zr ×2 at 0.9655 0.4224 0.3181
Zr ×2 at 0.2910 0.0868 0.4257
Zr ×2 at 0.4546 0.4153 0.8208
Zr ×2 at 0.7783 0.0597 0.9302
Mn ×1 at 0.0000 0.5000 0.0000
Cu ×2 at 0.2741 0.9989 0.6692
P ×2 at 0.0144 0.2469 0.4837
P ×2 at 0.5888 0.2511 0.6217
P ×2 at 0.5241 0.2523 0.2667
P ×2 at 0.5323 0.2579 0.9812
P ×2 at 0.0930 0.2642 0.1229
P ×2 at 0.0119 0.2515 0.7752
O ×2 at 0.1191 0.9222 0.4950
O ×2 at 0.1183 0.9250 0.2995
O ×2 at 0.9300 0.2391 0.3918
O ×2 at 0.3867 0.9114 0.3966
O ×2 at 0.0532 0.4196 0.5605
O ×2 at 0.1822 0.2466 0.4671
O ×2 at 0.4772 0.2419 0.7010
O ×2 at 0.4844 0.2389 0.5396
O ×2 at 0.4529 0.5812 0.7540
O ×2 at 0.4514 0.2452 0.3550
O ×2 at 0.3025 0.7427 0.7249
O ×2 at 0.2359 0.5695 0.3480
O ×2 at 0.6023 0.9173 0.0008
O ×2 at 0.6052 0.9211 0.8138
O ×2 at 0.4624 0.2522 0.8898
O ×2 at 0.8924 0.9079 0.9091
O ×2 at 0.5634 0.4253 0.0592
O ×2 at 0.7120 0.2692 0.9773
O ×2 at 0.9938 0.2556 0.2030
O ×2 at 0.9907 0.2690 0.0429
O ×2 at 0.9636 0.5825 0.2473
O ×2 at 0.9478 0.2633 0.8697
O ×2 at 0.8136 0.7416 0.2141
O ×2 at 0.7253 0.5659 0.8518
Volume 997.8 Å³ per formula unit, formation energy -4786 kcal/mol

ErNp3
Space group I4/mmm (No. 139), 8 atoms in the conventional cell
Cell: a = 4.638 Å, c = 9.314 Å
Er ×2 at 0.5000 0.5000 0.5000
Np ×4 at 0.0000 0.5000 0.2500
Np ×2 at 0.0000 0.0000 0.5000
Volume 100.2 Å³ per formula unit, formation energy 29 kcal/mol

Li2NiCrO4
Space group Cm (No. 8), 32 atoms in the conventional cell
Cell: a = 9.216 Å, b = 3.972 Å, c = 7.947 Å, β = 115.51 °
Li ×2 at 0.2523 0.5000 0.1264
Li ×2 at 0.7467 0.0000 0.6231
Li ×2 at 0.5049 0.0000 0.2522
Li ×2 at 0.4948 0.0000 0.7475
Cr ×2 at 0.2489 0.0000 0.3748
Cr ×2 at 0.7512 0.5000 0.8753
Ni ×2 at 0.0019 0.0000 0.0006
Ni ×2 at 0.4981 0.5000 0.4995
O ×2 at 0.5170 0.5000 0.7654
O ×2 at 0.5144 0.5000 0.2502
O ×2 at 0.9859 0.5000 0.9926
O ×2 at 0.4837 0.0000 0.4921
O ×2 at 0.2299 0.0000 0.1148
O ×2 at 0.7321 0.5000 0.6163
O ×2 at 0.2650 0.5000 0.3827
O ×2 at 0.7733 0.0000 0.8864
Volume 65.6 Å³ per formula unit, formation energy -360 kcal/mol

* * *

Crystal structures (±0.05 eV/atom)

### Ru6C17S2O17
Space group P2_1 (No. 4), 168 atoms in the conventional cell
Cell: a = 11.091 Å, b = 14.351 Å, c = 17.077 Å, β = 90.24 °
Ru: neighbours 2 to 4 C at 1.68–1.96 Å, 0 to 2 S at 2.37–2.72 Å, 0 to 1 O at 2.45 Å
C: neighbours 0 to 2 O at 1.13–1.32 Å, 0 to 1 Ru at 1.68–1.96 Å
S: neighbours 4 Ru at 2.37–2.72 Å
O: neighbours 1 C at 1.13–1.32 Å, 0 to 1 O at 1.57 Å, 0 to 1 Ru at 2.45 Å
Volume 679.5 Å³ per formula unit, formation energy -0.559 eV/atom

### Rb2Be2O3
Space group P4_332 (No. 212), 28 atoms in the conventional cell
Cell: a = 7.369 Å
Rb ×8 at 0.7523 0.2523 0.2477; neighbours 9 O at 2.91–3.21 Å
Be ×8 at 0.7777 0.2223 0.7223; neighbours 3 O at 1.55 Å
O ×12 at 0.6250 0.8601 0.3899; neighbours 2 Be at 1.55 Å, 6 Rb at 2.91–3.21 Å
Volume 100.1 Å³ per formula unit, formation energy -2.381 eV/atom

### AgH8C2N4S2Br
Space group P2_1/c (No. 14), 144 atoms in the conventional cell
Cell: a = 5.949 Å, b = 8.156 Å, c = 37.669 Å, β = 92.53 °
Ag ×4 at 0.7046 0.8061 0.5938; neighbours 3 S at 2.52–2.58 Å, 1 Br at 2.93 Å
Ag ×4 at 0.4000 0.7423 0.6568; neighbours 3 S at 2.46–2.56 Å, 1 Br at 3.07 Å
H ×4 at 0.3458 0.9960 0.7889; neighbours 1 N at 1.01 Å
H ×4 at 0.6231 0.9945 0.7761; neighbours 1 N at 1.01 Å
H ×4 at 0.0660 0.8982 0.7525; neighbours 1 N at 1.01 Å
H ×4 at 0.1205 0.8178 0.7111; neighbours 1 N at 1.01 Å
H ×4 at 0.0000 0.4737 0.5790; neighbours 1 N at 1.01 Å
H ×4 at 0.1044 0.4916 0.6227; neighbours 1 N at 1.01 Å
H ×4 at 0.2533 0.4655 0.5328; neighbours 1 N at 1.01 Å
H ×4 at 0.5337 0.5161 0.5432; neighbours 1 N at 1.01 Å
H ×4 at 0.8497 0.2844 0.6499; neighbours 1 N at 1.01 Å
H ×4 at 0.7447 0.1349 0.6204; neighbours 1 N at 1.01 Å
H ×4 at 0.1959 0.2556 0.6773; neighbours 1 N at 1.01 Å
H ×4 at 0.3494 0.0741 0.6724; neighbours 1 N at 1.01 Å
H ×4 at 0.7682 0.2314 0.4912; neighbours 1 N at 1.01 Å
H ×4 at 0.4874 0.1998 0.5009; neighbours 1 N at 1.01 Å
H ×4 at 0.0492 0.1510 0.5288; neighbours 1 N at 1.01 Å
H ×4 at 0.9957 0.0517 0.5683; neighbours 1 N at 1.01 Å
C ×4 at 0.3941 0.9052 0.7395; neighbours 2 N at 1.33 Å, 1 S at 1.72 Å
C ×4 at 0.3387 0.5002 0.5855; neighbours 2 N at 1.32 Å, 1 S at 1.74 Å
C ×4 at 0.0501 0.0848 0.6444; neighbours 2 N at 1.33 Å, 1 S at 1.72 Å
C ×4 at 0.7177 0.1255 0.5391; neighbours 2 N at 1.33 Å, 1 S at 1.72 Å
S ×4 at 0.5919 0.8747 0.7082; neighbours 1 C at 1.72 Å, 1 Ag at 2.46 Å
S ×4 at 0.5619 0.5343 0.6162; neighbours 1 C at 1.74 Å, 2 Ag at 2.50–2.53 Å
S ×4 at 0.0819 0.8981 0.6238; neighbours 1 C at 1.72 Å, 2 Ag at 2.56–2.58 Å
S ×4 at 0.5184 0.0580 0.5675; neighbours 1 C at 1.72 Å, 1 Ag at 2.52 Å
Br ×4 at 0.8580 0.6746 0.5267; neighbours 1 Ag at 2.93 Å
Br ×4 at 0.0277 0.5249 0.6855; neighbours 1 Ag at 3.07 Å
N ×4 at 0.4610 0.9617 0.7713; neighbours 2 H at 1.01 Å, 1 C at 1.33 Å
N ×4 at 0.1762 0.8765 0.7333; neighbours 2 H at 1.01 Å, 1 C at 1.33 Å
N ×4 at 0.1334 0.4776 0.5966; neighbours 2 H at 1.01 Å, 1 C at 1.32 Å
N ×4 at 0.3773 0.4911 0.5514; neighbours 2 H at 1.01 Å, 1 C at 1.32 Å
N ×4 at 0.8639 0.1721 0.6387; neighbours 2 H at 1.01 Å, 1 C at 1.33 Å
N ×4 at 0.2139 0.1444 0.6657; neighbours 2 H at 1.01 Å, 1 C at 1.33 Å
N ×4 at 0.6524 0.1930 0.5083; neighbours 2 H at 1.01 Å, 1 C at 1.33 Å
N ×4 at 0.9378 0.1174 0.5470; neighbours 2 H at 1.01 Å, 1 C at 1.33 Å
Volume 228.2 Å³ per formula unit, formation energy -0.241 eV/atom

### GdNiC2
Space group Amm2 (No. 38), 8 atoms in the conventional cell
Cell: a = 3.626 Å, b = 4.508 Å, c = 6.042 Å
Gd ×2 at 0.0000 0.5000 0.5001; neighbours 8 C at 2.66–2.68 Å, 6 Ni at 2.97 Å, 8 Gd at 3.63–4.51 Å
Ni ×2 at 0.5000 0.5000 0.1111; neighbours 4 C at 1.95–1.99 Å, 6 Gd at 2.97 Å
C ×4 at 0.5000 0.6513 0.8019; neighbours 1 C at 1.36 Å, 2 Ni at 1.95–1.99 Å, 4 Gd at 2.66–2.68 Å
Volume 49.4 Å³ per formula unit, formation energy -0.386 eV/atom